Relaxed crystal structures (computed, ±1.5 kcal/mol per atom)

Mg6LaSi
Space group Pm (No. 6), 8 atoms in the conventional cell
Cell: a = 6.296 Å, b = 4.653 Å, c = 6.727 Å, β = 106.85 °
La ×1 at 0.8302 0.5000 0.5724; neighbours 2 Si at 3.18 Å, 11 Mg at 3.22–3.64 Å, 2 La at 4.65 Å
Mg ×1 at 0.3582 0.5000 0.1852; neighbours 2 Si at 2.74 Å, 7 Mg at 3.02–3.37 Å, 1 La at 3.34 Å
Mg ×1 at 0.8572 0.5000 0.0930; neighbours 9 Mg at 2.92–3.44 Å, 2 La at 3.28–3.46 Å
Mg ×1 at 0.3649 0.5000 0.7111; neighbours 8 Mg at 2.91–3.40 Å, 2 La at 3.22–3.32 Å
Mg ×1 at 0.1551 0.0000 0.9094; neighbours 10 Mg at 3.02–3.44 Å, 1 Si at 3.09 Å, 2 La at 3.47 Å
Mg ×1 at 0.6450 0.0000 0.8542; neighbours 1 Si at 2.86 Å, 7 Mg at 2.91–3.47 Å, 2 La at 3.41 Å
Mg ×1 at 0.1930 0.0000 0.4116; neighbours 1 Si at 2.99 Å, 9 Mg at 3.06–3.47 Å, 2 La at 3.64 Å
Si ×1 at 0.5964 0.0000 0.2632; neighbours 5 Mg at 2.74–3.09 Å, 2 La at 3.18 Å
Volume 188.6 Å³ per formula unit, formation energy −11 kcal/mol

Sr4Nb5O15
Space group C2/m (No. 12), 48 atoms in the conventional cell
Cell: a = 16.912 Å, b = 5.638 Å, c = 6.906 Å, β = 105.77 °
Sr ×4 at 0.0977 0.5000 0.3915; neighbours 12 O at 2.76–2.85 Å
Sr ×4 at 0.1971 0.0000 0.8014; neighbours 12 O at 2.75–2.86 Å
Nb ×4 at 0.3015 0.5000 0.7035; neighbours 6 O at 1.98–2.01 Å
Nb ×4 at 0.0980 0.5000 0.8993; neighbours 6 O at 1.96–2.03 Å
Nb ×2 at 0.5000 0.5000 0.5000; neighbours 6 O at 1.99 Å
O ×8 at 0.3450 0.7563 0.8989; neighbours 2 Nb at 1.98–2.01 Å, 3 Sr at 2.77–2.81 Å
O ×4 at 0.2500 0.2500 0.5000; neighbours 2 Nb at 2.01 Å, 4 Sr at 2.85 Å
O ×8 at 0.4486 0.2439 0.3078; neighbours 2 Nb at 1.99 Å, 3 Sr at 2.77–2.79 Å
O ×4 at 0.3974 0.5000 0.5917; neighbours 2 Nb at 1.98–2.00 Å, 3 Sr at 2.75–2.82 Å
O ×4 at 0.1992 0.5000 0.7959; neighbours 2 Nb at 2.00–2.03 Å, 4 Sr at 2.82–2.86 Å
O ×2 at 0.5000 0.0000 0.0000; neighbours 2 Nb at 1.96 Å, 2 Sr at 2.76 Å
Volume 316.8 Å³ per formula unit, formation energy −1725 kcal/mol

ThAg3
Space group P6_3/mmc (No. 194), 8 atoms in the conventional cell
Cell: a = 6.501 Å, c = 4.741 Å
Th ×2 at 0.6667 0.3333 0.2500; neighbours 12 Ag at 3.16–3.26 Å, 8 Th at 4.44–4.74 Å
Ag ×6 at 0.2967 0.1484 0.7500; neighbours 8 Ag at 2.89–3.61 Å, 4 Th at 3.16–3.26 Å
Volume 86.8 Å³ per formula unit, formation energy −2 kcal/mol
Same arrangement of atoms: HfZn3

Ca4Zn3FeSi8O24
Space group P1 (No. 1), 40 atoms in the conventional cell
Cell: a = 5.233 Å, b = 6.621 Å, c = 13.247 Å, α = 84.84 °, β = 78.64 °, γ = 78.64 °
Ca ×1 at 0.7517 0.6993 0.1497; neighbours 8 O at 2.33–2.71 Å
Ca ×1 at 0.7482 0.6985 0.6514; neighbours 8 O at 2.33–2.71 Å
Ca ×1 at 0.2516 0.2991 0.3496; neighbours 8 O at 2.33–2.71 Å
Ca ×1 at 0.2489 0.3015 0.8502; neighbours 8 O at 2.33–2.71 Å
Zn ×1 at 0.7499 0.0937 0.9532; neighbours 6 O at 2.06–2.14 Å
Zn ×1 at 0.2507 0.9067 0.0464; neighbours 6 O at 2.06–2.14 Å
Zn ×1 at 0.2490 0.9064 0.5471; neighbours 6 O at 2.06–2.14 Å
Fe ×1 at 0.7500 0.0920 0.4539; neighbours 6 O at 2.07–2.15 Å
Si ×1 at 0.7306 0.6204 0.4029; neighbours 4 O at 1.58–1.68 Å
Si ×1 at 0.7287 0.6214 0.9033; neighbours 4 O at 1.59–1.68 Å
Si ×1 at 0.7725 0.1942 0.1886; neighbours 4 O at 1.58–1.68 Å
Si ×1 at 0.7682 0.1933 0.6905; neighbours 4 O at 1.58–1.68 Å
Si ×1 at 0.2722 0.3797 0.0962; neighbours 4 O at 1.59–1.68 Å
Si ×1 at 0.2671 0.3800 0.5976; neighbours 4 O at 1.59–1.68 Å
Si ×1 at 0.2321 0.8052 0.3097; neighbours 4 O at 1.58–1.68 Å
Si ×1 at 0.2285 0.8074 0.8104; neighbours 4 O at 1.59–1.68 Å
O ×1 at 0.6453 0.7927 0.4865; neighbours 1 Si at 1.60 Å, 1 Zn at 2.09 Å, 1 Fe at 2.14 Å, 1 Ca at 2.35 Å
O ×1 at 0.6444 0.7950 0.9862; neighbours 1 Si at 1.60 Å, 2 Zn at 2.07–2.14 Å, 1 Ca at 2.35 Å
O ×1 at 0.8569 0.0278 0.1021; neighbours 1 Si at 1.60 Å, 2 Zn at 2.07–2.14 Å, 1 Ca at 2.35 Å
O ×1 at 0.8535 0.0265 0.6041; neighbours 1 Si at 1.60 Å, 1 Zn at 2.08 Å, 1 Fe at 2.15 Å, 1 Ca at 2.35 Å
O ×1 at 0.3561 0.2055 0.0136; neighbours 1 Si at 1.60 Å, 2 Zn at 2.07–2.14 Å, 1 Ca at 2.34 Å
O ×1 at 0.3493 0.2070 0.5147; neighbours 1 Si at 1.60 Å, 1 Fe at 2.11 Å, 1 Zn at 2.14 Å, 1 Ca at 2.34 Å
O ×1 at 0.1506 0.9704 0.3966; neighbours 1 Si at 1.60 Å, 1 Fe at 2.11 Å, 1 Zn at 2.14 Å, 1 Ca at 2.34 Å
O ×1 at 0.1438 0.9732 0.8972; neighbours 1 Si at 1.60 Å, 2 Zn at 2.07–2.14 Å, 1 Ca at 2.35 Å
O ×1 at 0.8230 0.3900 0.4433; neighbours 1 Si at 1.58 Å, 1 Fe at 2.07 Å, 1 Ca at 2.33 Å
O ×1 at 0.8219 0.3914 0.9442; neighbours 1 Si at 1.59 Å, 1 Zn at 2.07 Å, 1 Ca at 2.33 Å
O ×1 at 0.6798 0.1127 0.3036; neighbours 1 Si at 1.58 Å, 1 Fe at 2.08 Å, 1 Ca at 2.33 Å
O ×1 at 0.6751 0.1119 0.8054; neighbours 1 Si at 1.58 Å, 1 Zn at 2.06 Å, 1 Ca at 2.33 Å
O ×1 at 0.1784 0.6094 0.0551; neighbours 1 Si at 1.59 Å, 1 Zn at 2.07 Å, 1 Ca at 2.33 Å
O ×1 at 0.1750 0.6103 0.5570; neighbours 1 Si at 1.59 Å, 1 Zn at 2.06 Å, 1 Ca at 2.33 Å
O ×1 at 0.3244 0.8870 0.1948; neighbours 1 Si at 1.58 Å, 1 Zn at 2.06 Å, 1 Ca at 2.33 Å
O ×1 at 0.3221 0.8889 0.6954; neighbours 1 Si at 1.59 Å, 1 Zn at 2.06 Å, 1 Ca at 2.33 Å
O ×1 at 0.4948 0.6288 0.3340; neighbours 2 Si at 1.66–1.68 Å, 2 Ca at 2.60–2.71 Å
O ×1 at 0.4917 0.6310 0.8346; neighbours 2 Si at 1.66–1.68 Å, 2 Ca at 2.58–2.71 Å
O ×1 at 0.0094 0.3311 0.1843; neighbours 2 Si at 1.66–1.68 Å, 2 Ca at 2.59–2.71 Å
O ×1 at 0.0041 0.3316 0.6858; neighbours 2 Si at 1.66–1.68 Å, 2 Ca at 2.58–2.71 Å
O ×1 at 0.5094 0.3704 0.1646; neighbours 2 Si at 1.66–1.68 Å, 2 Ca at 2.61–2.70 Å
O ×1 at 0.5052 0.3694 0.6659; neighbours 2 Si at 1.67–1.68 Å, 2 Ca at 2.59–2.71 Å
O ×1 at 0.9938 0.6690 0.3150; neighbours 2 Si at 1.66–1.68 Å, 2 Ca at 2.60–2.71 Å
O ×1 at 0.9917 0.6700 0.8151; neighbours 2 Si at 1.66–1.68 Å, 2 Ca at 2.59–2.70 Å
Volume 440.6 Å³ per formula unit, formation energy −2786 kcal/mol

Na2Sr3ZrC6O21
Space group P1 (No. 1), 33 atoms in the conventional cell
Cell: a = 6.826 Å, b = 8.615 Å, c = 8.791 Å, α = 110.32 °, β = 100.87 °, γ = 111.42 °
Na ×1 at 0.6701 0.4467 0.0511; neighbours 6 O at 2.17–3.00 Å
Na ×1 at 0.0013 0.8245 0.6478; neighbours 6 O at 2.31–2.40 Å
Sr ×1 at 0.6070 0.0087 0.6581; neighbours 11 O at 2.56–3.18 Å
Sr ×1 at 0.9422 0.3508 0.3292; neighbours 10 O at 2.53–2.87 Å
Sr ×1 at 0.1750 0.6794 0.9696; neighbours 10 O at 2.40–3.23 Å
Zr ×1 at 0.3339 0.1401 0.3196; neighbours 9 O at 2.20–2.35 Å
C ×1 at 0.1034 0.1141 0.5323; neighbours 3 O at 1.24–1.31 Å
C ×1 at 0.5028 0.0490 0.9963; neighbours 3 O at 1.26–1.31 Å
C ×1 at 0.8017 0.3849 0.6470; neighbours 3 O at 1.27–1.31 Å
C ×1 at 0.5307 0.5126 0.4029; neighbours 3 O at 1.24–1.31 Å
C ×1 at 0.0031 0.0094 0.0141; neighbours 3 O at 1.24–1.31 Å
C ×1 at 0.1820 0.7277 0.3257; neighbours 3 O at 1.26–1.30 Å
O ×1 at 0.6753 0.2350 0.4987; neighbours 1 C at 1.31 Å, 1 Zr at 2.22 Å, 2 Sr at 2.70–2.73 Å
O ×1 at 0.7971 0.3790 0.7890; neighbours 1 C at 1.27 Å, 1 Na at 2.57 Å, 2 Sr at 2.57–2.65 Å
O ×1 at 0.6696 0.1811 0.0013; neighbours 1 C at 1.26 Å, 1 Na at 2.17 Å, 2 Sr at 2.64–2.73 Å
O ×1 at 0.1272 0.1854 0.1243; neighbours 1 C at 1.30 Å, 1 Zr at 2.25 Å, 1 Sr at 2.69 Å
O ×1 at 0.9926 0.0912 0.6267; neighbours 1 C at 1.24 Å, 1 Na at 2.39 Å, 1 Sr at 2.56 Å
O ×1 at 0.8686 0.9471 0.8656; neighbours 1 C at 1.24 Å, 1 Na at 2.36 Å, 1 Sr at 2.63 Å
O ×1 at 0.3195 0.8700 0.3126; neighbours 1 C at 1.30 Å, 1 Zr at 2.27 Å, 2 Sr at 2.65–2.83 Å
O ×1 at 0.4972 0.0381 0.1406; neighbours 1 C at 1.31 Å, 1 Zr at 2.22 Å, 2 Sr at 2.69–2.87 Å
O ×1 at 0.3448 0.9197 0.8535; neighbours 1 C at 1.27 Å, 1 Na at 2.32 Å, 2 Sr at 2.61–2.80 Å
O ×1 at 0.5566 0.6179 0.8256; neighbours 2 O at 1.24–1.30 Å, 1 Na at 3.00 Å, 1 Sr at 3.23 Å
O ×1 at 0.4579 0.5396 0.9115; neighbours 1 O at 1.30 Å, 1 Na at 2.26 Å, 1 Sr at 2.66 Å
O ×1 at 0.9394 0.5320 0.6459; neighbours 1 C at 1.28 Å, 1 Na at 2.39 Å, 2 Sr at 2.56–2.69 Å
O ×1 at 0.4395 0.6571 0.7344; neighbours 1 O at 1.24 Å, 2 Sr at 2.99–3.18 Å
O ×1 at 0.0394 0.9008 0.0770; neighbours 1 C at 1.31 Å, 1 Zr at 2.27 Å, 1 Sr at 2.40 Å
O ×1 at 0.1916 0.7333 0.4725; neighbours 1 C at 1.26 Å, 1 Na at 2.31 Å, 2 Sr at 2.64–2.75 Å
O ×1 at 0.5792 0.3973 0.2947; neighbours 1 C at 1.31 Å, 1 Zr at 2.35 Å, 1 Na at 2.47 Å, 1 Sr at 2.63 Å
O ×1 at 0.0435 0.5778 0.1848; neighbours 1 C at 1.29 Å, 1 Na at 2.24 Å, 2 Sr at 2.52–2.64 Å
O ×1 at 0.6208 0.6842 0.4525; neighbours 1 C at 1.24 Å, 1 Na at 2.40 Å, 1 Sr at 2.80 Å
O ×1 at 0.3128 0.1473 0.5721; neighbours 1 C at 1.30 Å, 1 Zr at 2.23 Å, 1 Sr at 2.80 Å
O ×1 at 0.0229 0.1046 0.3802; neighbours 1 C at 1.31 Å, 1 Zr at 2.22 Å, 1 Sr at 2.53 Å
O ×1 at 0.3762 0.4251 0.4547; neighbours 1 C at 1.31 Å, 1 Zr at 2.20 Å, 1 Sr at 2.70 Å
Volume 420.9 Å³ per formula unit, formation energy −1570 kcal/mol

CePt2B2C
Space group I4/mmm (No. 139), 12 atoms in the conventional cell
Cell: a = 3.812 Å, c = 10.760 Å
Ce ×2 at 0.5000 0.5000 0.0000; neighbours 4 C at 2.70 Å, 8 B at 3.07 Å, 8 Pt at 3.30 Å, 4 Ce at 3.81 Å
B ×4 at 0.0000 0.0000 0.1375; neighbours 1 C at 1.48 Å, 4 Pt at 2.26 Å, 4 Ce at 3.07 Å
Pt ×4 at 0.0000 0.5000 0.2500; neighbours 4 B at 2.26 Å, 4 Pt at 2.70 Å, 4 Ce at 3.30 Å
C ×2 at 0.5000 0.5000 0.5000; neighbours 2 B at 1.48 Å, 4 Ce at 2.70 Å
Volume 78.2 Å³ per formula unit, formation energy −94 kcal/mol
Same arrangement of atoms: YCo2B2C, YPd2B2C, CePd2B2C, ThPd2B2C